Crystal structures (calculated, ±0.05 eV/atom)

### Cs2MgGe3Se8
Space group P2_12_12_1 (No. 19), 56 atoms in the conventional cell
Cell: a = 7.636 Å, b = 12.578 Å, c = 17.673 Å
Cs ×4 at 0.2552 0.6230 0.5533
Cs ×4 at 0.7709 0.8119 0.8485
Mg ×4 at 0.4830 0.5018 0.8474
Ge ×4 at 0.2648 0.0529 0.8225
Ge ×4 at 0.2412 0.9390 0.9829
Ge ×4 at 0.0147 0.9749 0.6537
Se ×4 at 0.4908 0.6255 0.7326
Se ×4 at 0.4847 0.6226 0.9648
Se ×4 at 0.2623 0.8710 0.6568
Se ×4 at 0.2689 0.6323 0.3494
Se ×4 at 0.2800 0.8695 0.8584
Se ×4 at 0.2350 0.1221 0.9483
Se ×4 at 0.0059 0.5902 0.7374
Se ×4 at 0.0033 0.5990 0.9502
Volume 424.4 Å³ per formula unit, formation energy -0.865 eV/atom

---

### CsNaGe2
Space group P2_1/c (No. 14), 32 atoms in the conventional cell
Cell: a = 8.399 Å, b = 9.659 Å, c = 13.245 Å, β = 111.48 °
Cs ×4 at 0.9913 0.9796 0.2230
Cs ×4 at 0.1530 0.2043 0.5345
Na ×4 at 0.5530 0.1012 0.1026
Na ×4 at 0.4496 0.5363 0.8142
Ge ×4 at 0.2620 0.5978 0.5575
Ge ×4 at 0.6877 0.1627 0.5119
Ge ×4 at 0.2837 0.6896 0.1720
Ge ×4 at 0.5601 0.7773 0.1457
Volume 125.0 Å³ per formula unit, formation energy -0.231 eV/atom